Mixtures of solids and their lowest-energy products at 0 K (computed, from a machine-learned potential)

9 Dy2Se3 + 5 Al2Se3 -> 2 Dy9Al5Se21   -64 ± 120 kJ/mol
CaI2 + BaI2: no products of lower energy found
2 Tl2Te + Hf -> 4 Tl + HfTe2   -140 ± 30 kJ/mol
3 Nd2S3 + 5 P2S3 -> 4 P + 6 NdPS4   -395 ± 130 kJ/mol
WTe2 + As2Te3: no products of lower energy found
NiCl2 + MgCl2: no products of lower energy found

Crystal structures of MgDySe3 (±0.8 kcal/mol)

A) R-3, 128.1 Å³ per formula unit, relative energy 6.1 kcal/mol; a = 7.027 Å, c = 17.971 Å
   Dy (0.333, 0.667, 0.014): 6 Se at 2.79–2.84 Å
   Mg (0.000, 0.000, 0.153): 6 Se at 2.64–2.79 Å
   Se (0.320, 0.014, 0.248): 2 Mg at 2.64–2.79 Å, 2 Dy at 2.79–2.84 Å

B) P-1, 119.5 Å³ per formula unit, relative energy 0.0 kcal/mol; a = 5.844 Å, b = 7.086 Å, c = 7.168 Å, α = 111.9 °, β = 97.0 °, γ = 113.7 °
   Dy (0.936, 0.151, 0.804): 7 Se at 2.85–3.31 Å
   Mg (0.329, 0.668, 0.500): 6 Se at 2.67–2.72 Å
   Se (0.313, 0.298, 0.197): 2 Mg at 2.67–2.69 Å, 2 Dy at 2.89–2.91 Å
   Se (0.854, 0.401, 0.193): 2 Mg at 2.68–2.70 Å, 2 Dy at 2.90 Å
   Se (0.335, 0.078, 0.650): 2 Mg at 2.68–2.72 Å, 3 Dy at 2.85–3.31 Å

Mixtures of solids and their lowest-energy products at 0 K

Dy2Se3 + BeSe: no products of lower energy found
PuSe2 + 2 Sr = Pu + 2 SrSe   -431 ± 18 kJ/mol
Hg2Br2 + SbBr3: no products of lower energy found
SrSe + Os: no products of lower energy found
Mg3N2 + 2 Al = 3 Mg + 2 AlN   -192 ± 60 kJ/mol
CeCl3 + Ag: no products of lower energy found

Crystal structures of DySe (±7 meV/atom)

1) Fm-3m, 46.7 Å³ per formula unit, relative energy 0 meV/atom; a = 5.717 Å
   Dy (0.000, 0.500, 0.500): 6 Se at 2.86 Å
   Se (0.000, 0.000, 0.500): 6 Dy at 2.86 Å
2) P6_3mc, 63.5 Å³ per formula unit, relative energy 573 meV/atom; a = 4.245 Å, c = 8.142 Å
   Dy (0.333, 0.667, 0.018): 4 Se at 2.76–2.78 Å
   Se (0.333, 0.667, 0.357): 4 Dy at 2.76–2.78 Å